## Crystal structures (calculated, from a machine-learned potential, ±0.7 kcal/mol per atom)

### LiCr4P3O12
Space group Pnma (No. 62), 80 atoms in the conventional cell
Cell: a = 6.189 Å, b = 14.288 Å, c = 10.135 Å
Li ×4 at 0.0674 0.2500 0.2310; neighbours 5 O at 1.91–2.23 Å
Cr ×8 at 0.9288 0.1319 0.6545; neighbours 4 O at 1.97–2.06 Å
Cr ×8 at 0.8489 0.0839 0.0620; neighbours 6 O at 2.03–2.46 Å
P ×4 at 0.9953 0.7500 0.0905; neighbours 4 O at 1.51–1.57 Å
P ×8 at 0.1424 0.9269 0.6356; neighbours 4 O at 1.52–1.56 Å
O ×8 at 0.0925 0.8387 0.1521; neighbours 1 P at 1.54 Å, 2 Cr at 2.01–2.46 Å
O ×8 at 0.8019 0.1471 0.2620; neighbours 1 P at 1.52 Å, 2 Li at 2.07–2.23 Å, 1 Cr at 2.24 Å
O ×4 at 0.7452 0.7500 0.1137; neighbours 1 P at 1.57 Å, 2 Cr at 2.04 Å
O ×8 at 0.6643 0.0471 0.4541; neighbours 1 P at 1.55 Å, 2 Cr at 2.03–2.17 Å
O ×8 at 0.9699 0.6104 0.5363; neighbours 1 P at 1.56 Å, 2 Cr at 2.03–2.06 Å
O ×4 at 0.9539 0.2500 0.0553; neighbours 1 P at 1.51 Å, 1 Li at 1.91 Å, 2 Cr at 2.46 Å
O ×8 at 0.9425 0.5121 0.2915; neighbours 1 P at 1.52 Å, 1 Cr at 1.97 Å
Volume 224.0 Å³ per formula unit, formation energy -1091 kcal/mol

### LiCr2P2O10
Space group P1 (No. 1), 30 atoms in the conventional cell
Cell: a = 6.678 Å, b = 7.113 Å, c = 7.688 Å, α = 88.46 °, β = 89.00 °, γ = 62.45 °
Li ×1 at 0.0801 0.7083 0.0768; neighbours 5 O at 1.90–2.24 Å
Li ×1 at 0.4831 0.8417 0.5688; neighbours 5 O at 1.93–2.10 Å
Cr ×1 at 0.7888 0.9609 0.7663; neighbours 6 O at 1.66–2.24 Å
Cr ×1 at 0.2835 0.4712 0.7339; neighbours 6 O at 1.57–2.14 Å
Cr ×1 at 0.7054 0.5328 0.2618; neighbours 6 O at 1.66–2.26 Å
Cr ×1 at 0.2173 0.0333 0.2331; neighbours 6 O at 1.57–2.14 Å
P ×1 at 0.5303 0.2379 0.0888; neighbours 4 O at 1.52–1.55 Å
P ×1 at 0.9779 0.7513 0.4134; neighbours 4 O at 1.52–1.55 Å
P ×1 at 0.0180 0.2436 0.5887; neighbours 4 O at 1.51–1.56 Å
P ×1 at 0.4697 0.7647 0.9108; neighbours 4 O at 1.51–1.54 Å
O ×1 at 0.7390 0.1174 0.9770; neighbours 1 P at 1.52 Å, 1 Cr at 1.93 Å
O ×1 at 0.5868 0.3427 0.2380; neighbours 1 P at 1.53 Å, 1 Cr at 1.87 Å
O ×1 at 0.5085 0.2743 0.6781; neighbours 2 Cr at 1.57–2.24 Å
O ×1 at 0.3303 0.4111 0.9836; neighbours 1 P at 1.55 Å, 1 Cr at 1.95 Å, 1 Li at 2.13 Å
O ×1 at 0.1869 0.5970 0.5144; neighbours 1 P at 1.53 Å, 1 Cr at 1.87 Å
O ×1 at 0.0326 0.9084 0.3099; neighbours 1 P at 1.53 Å, 1 Cr at 1.90 Å, 1 Li at 2.24 Å
O ×1 at 0.4609 0.0775 0.1720; neighbours 1 P at 1.54 Å, 1 Cr at 1.85 Å
O ×1 at 0.9916 0.7310 0.8400; neighbours 2 Cr at 1.66–2.14 Å, 1 Li at 1.90 Å
O ×1 at 0.2252 0.1207 0.4666; neighbours 1 P at 1.56 Å, 1 Cr at 1.92 Å, 1 Li at 2.08 Å
O ×1 at 0.9257 0.6357 0.2672; neighbours 1 P at 1.55 Å, 1 Cr at 1.92 Å, 1 Li at 1.97 Å
O ×1 at 0.0933 0.3462 0.7308; neighbours 1 P at 1.54 Å, 1 Cr at 1.86 Å
O ×1 at 0.7748 0.8586 0.5344; neighbours 1 P at 1.52 Å, 1 Cr at 1.96 Å, 1 Li at 2.02 Å
O ×1 at 0.0208 0.2501 0.1684; neighbours 2 Cr at 1.57–2.26 Å
O ×1 at 0.5251 0.9276 0.8145; neighbours 1 P at 1.54 Å, 1 Cr at 1.91 Å, 1 Li at 2.06 Å
O ×1 at 0.9674 0.0787 0.6803; neighbours 1 P at 1.52 Å, 1 Cr at 1.85 Å
O ×1 at 0.8151 0.4085 0.4921; neighbours 1 P at 1.51 Å, 1 Cr at 1.95 Å
O ×1 at 0.6667 0.6070 0.0176; neighbours 1 P at 1.51 Å, 1 Cr at 1.93 Å
O ×1 at 0.4825 0.7451 0.3362; neighbours 2 Cr at 1.66–2.14 Å, 1 Li at 1.93 Å
O ×1 at 0.4082 0.6654 0.7579; neighbours 1 P at 1.54 Å, 1 Cr at 1.93 Å, 1 Li at 2.10 Å
O ×1 at 0.2581 0.8727 0.0277; neighbours 1 P at 1.54 Å, 1 Cr at 1.92 Å, 1 Li at 2.04 Å
Volume 161.8 Å³ per formula unit, formation energy -771 kcal/mol

### Li3Cr2P3O12
Space group P2/c (No. 13), 80 atoms in the conventional cell
Cell: a = 8.323 Å, b = 8.554 Å, c = 12.053 Å, β = 92.21 °
Li ×4 at 0.2553 0.8099 0.9389; neighbours 4 O at 2.05–2.11 Å
Li ×2 at 0.5000 0.5000 0.0000; neighbours 6 O at 2.17–2.26 Å
Li ×2 at 0.0000 0.0000 0.0000; neighbours 6 O at 2.13–2.24 Å
Li ×2 at 0.0000 0.8940 0.2500; neighbours 6 O at 2.09–2.36 Å
Li ×2 at 0.5000 0.6039 0.2500; neighbours 4 O at 2.06–2.12 Å
Cr ×4 at 0.2798 0.9986 0.1445; neighbours 6 O at 1.91–2.01 Å
Cr ×4 at 0.7808 0.4999 0.1437; neighbours 6 O at 1.91–1.98 Å
P ×4 at 0.8438 0.3604 0.8930; neighbours 4 O at 1.50–1.56 Å
P ×2 at 0.0000 0.7973 0.7500; neighbours 4 O at 1.52–1.55 Å
P ×4 at 0.3445 0.8565 0.3944; neighbours 4 O at 1.51–1.54 Å
P ×2 at 0.5000 0.2913 0.2500; neighbours 4 O at 1.51–1.55 Å
O ×4 at 0.7475 0.4112 0.9932; neighbours 1 P at 1.54 Å, 1 Cr at 1.98 Å, 2 Li at 2.06–2.20 Å
O ×4 at 0.6259 0.1925 0.3094; neighbours 1 P at 1.51 Å, 1 Cr at 1.91 Å
O ×4 at 0.6625 0.6805 0.0831; neighbours 1 P at 1.53 Å, 1 Cr at 1.96 Å, 1 Li at 2.26 Å
O ×4 at 0.5675 0.4023 0.1609; neighbours 1 P at 1.55 Å, 1 Cr at 1.98 Å, 2 Li at 2.12–2.17 Å
O ×4 at 0.9353 0.0929 0.3404; neighbours 1 P at 1.55 Å, 1 Cr at 1.98 Å, 2 Li at 2.10–2.13 Å
O ×4 at 0.9892 0.5763 0.1122; neighbours 1 P at 1.50 Å, 1 Cr at 1.91 Å
O ×4 at 0.8697 0.2970 0.1896; neighbours 1 P at 1.52 Å, 1 Cr at 1.96 Å, 1 Li at 2.05 Å
O ×4 at 0.2624 0.0468 0.9845; neighbours 1 P at 1.54 Å, 1 Cr at 1.97 Å, 2 Li at 2.10–2.24 Å
O ×4 at 0.2572 0.4045 0.7109; neighbours 1 P at 1.53 Å, 1 Cr at 1.97 Å, 1 Li at 2.06 Å
O ×4 at 0.5216 0.1071 0.8852; neighbours 1 P at 1.51 Å, 1 Cr at 1.93 Å
O ×4 at 0.2468 0.0952 0.7895; neighbours 1 P at 1.53 Å, 1 Cr at 1.95 Å, 1 Li at 2.09 Å
O ×4 at 0.1404 0.1802 0.5921; neighbours 1 P at 1.56 Å, 1 Cr at 2.01 Å, 3 Li at 2.11–2.36 Å
Volume 214.4 Å³ per formula unit, formation energy -1173 kcal/mol